# Relaxed crystal structures (computed, ±0.03 eV per atom)

Ba2In2O5
Space group Ima2 (No. 46), 36 atoms in the conventional cell
Cell: a = 16.620 Å, b = 6.091 Å, c = 5.932 Å
Ba ×8; neighbours 9 O at 2.63–3.50 Å
In ×4; neighbours 4 O at 2.03–2.08 Å
In ×4; neighbours 6 O at 2.13–2.31 Å
O ×4; neighbours 2 In at 2.07 Å, 2 Ba at 2.63 Å
O ×8; neighbours 2 In at 2.03–2.31 Å, 4 Ba at 2.67–3.50 Å
O ×8; neighbours 2 In at 2.13 Å, 4 Ba at 2.75–2.84 Å
Volume 150.1 Å³ per formula unit, formation energy -21.68 eV per formula unit

---

Ba5In5O12
Space group P1 (No. 1), 22 atoms in the conventional cell
Cell: a = 5.872 Å, b = 7.182 Å, c = 9.505 Å, α = 72.21 °, β = 72.73 °, γ = 88.44 °
Ba ×1; neighbours 9 O at 2.63–3.32 Å
Ba ×1; neighbours 9 O at 2.61–3.38 Å
Ba ×1; neighbours 10 O at 2.65–3.55 Å
Ba ×1; neighbours 10 O at 2.61–3.62 Å
Ba ×1; neighbours 10 O at 2.61–3.46 Å
In ×1; neighbours 4 O at 2.13–2.18 Å
In ×1; neighbours 5 O at 2.05–2.20 Å
In ×1; neighbours 5 O at 2.09–2.18 Å
In ×1; neighbours 5 O at 2.07–2.14 Å
In ×1; neighbours 5 O at 2.05–2.22 Å
O ×1; neighbours 2 In at 2.18–2.22 Å, 4 Ba at 2.80–2.98 Å
O ×1; neighbours 2 In at 2.15–2.20 Å, 4 Ba at 2.74–3.06 Å
O ×1; neighbours 2 In at 2.05–2.07 Å, 4 Ba at 2.61–3.62 Å
O ×1; neighbours 2 In at 2.06 Å, 4 Ba at 2.92–2.99 Å
O ×1; neighbours 2 In at 2.12 Å, 4 Ba at 2.87–3.01 Å
O ×1; neighbours 2 In at 2.13 Å, 4 Ba at 2.74–3.12 Å
O ×1; neighbours 2 In at 2.07–2.10 Å, 4 Ba at 2.61–3.38 Å
O ×1; neighbours 2 In at 2.14–2.17 Å, 4 Ba at 2.73–3.08 Å
O ×1; neighbours 2 In at 2.05–2.10 Å, 4 Ba at 2.63–3.46 Å
O ×1; neighbours 2 In at 2.14–2.18 Å, 4 Ba at 2.84–3.01 Å
O ×1; neighbours 2 In at 2.14–2.16 Å, 4 Ba at 2.76–3.09 Å
O ×1; neighbours 2 In at 2.06–2.09 Å, 4 Ba at 2.64–3.32 Å
Volume 363.6 Å³ per formula unit, formation energy -50.74 eV per formula unit

---

Ba2In2O5
Space group I-42m (No. 121), 18 atoms in the conventional cell
Cell: a = 5.783 Å, c = 9.168 Å
Ba ×4; neighbours 10 O at 2.65–3.56 Å
In ×4; neighbours 5 O at 2.03–2.28 Å
O ×8; neighbours 2 In at 2.03–2.28 Å, 4 Ba at 2.65–3.56 Å
O ×2; neighbours 2 In at 2.05 Å, 4 Ba at 2.89 Å
Volume 153.3 Å³ per formula unit, formation energy -20.98 eV per formula unit